# Crystal structures (computed, from a machine-learned potential, ±5 kJ/mol per atom)

### CaZn4Sn4O8
Space group C2 (No. 5), 34 atoms in the conventional cell
Cell: a = 18.305 Å, b = 3.309 Å, c = 9.236 Å, β = 110.96 °
Ca ×2 at 0.0000 0.9359 0.0000; neighbours 2 O at 2.36 Å
Zn ×4 at 0.9286 0.0169 0.5713; neighbours 4 O at 1.97–2.03 Å
Zn ×4 at 0.7898 0.4701 0.4096; neighbours 5 O at 2.01–2.16 Å
Sn ×4 at 0.1064 0.5226 0.7886; neighbours 4 O at 2.06–2.87 Å
Sn ×4 at 0.8438 0.3920 0.8238; neighbours 2 O at 2.01–2.13 Å
O ×4 at 0.9788 0.0105 0.2363; neighbours 1 Zn at 1.97 Å, 2 Sn at 2.20–2.26 Å, 1 Ca at 2.36 Å
O ×4 at 0.2273 0.9678 0.7304; neighbours 2 Sn at 2.01–2.87 Å, 2 Zn at 2.05 Å
O ×4 at 0.0878 0.5202 0.5551; neighbours 3 Zn at 1.98–2.15 Å, 1 Sn at 2.06 Å
O ×4 at 0.8267 0.1312 0.6029; neighbours 3 Zn at 2.01–2.16 Å, 1 Sn at 2.13 Å
Volume 261.2 Å³ per formula unit, formation energy -2391 kJ/mol

---

### MgPr2Bi4O12
Space group P1 (No. 1), 19 atoms in the conventional cell
Cell: a = 5.640 Å, b = 6.040 Å, c = 8.324 Å, α = 91.78 °, β = 91.45 °, γ = 91.44 °
Pr ×1 at 0.9775 0.0867 0.7539; neighbours 7 O at 2.26–2.87 Å
Pr ×1 at 0.4856 0.4024 0.2475; neighbours 8 O at 2.32–2.86 Å
Mg ×1 at 0.0004 0.9736 0.2096; neighbours 6 O at 2.05–2.52 Å
Bi ×1 at 0.9875 0.5148 0.0123; neighbours 6 O at 2.05–2.16 Å
Bi ×1 at 0.9981 0.5293 0.5102; neighbours 6 O at 2.12–2.87 Å
Bi ×1 at 0.4993 0.9729 0.4864; neighbours 6 O at 2.03–2.22 Å
Bi ×1 at 0.4984 0.9607 0.9927; neighbours 6 O at 2.23–2.50 Å
O ×1 at 0.8670 0.5905 0.2480; neighbours 2 Bi at 2.13–2.33 Å, 1 Pr at 2.41 Å, 1 Mg at 2.45 Å
O ×1 at 0.8710 0.8413 0.9678; neighbours 2 Bi at 2.13–2.25 Å, 1 Mg at 2.24 Å, 1 Pr at 2.43 Å
O ×1 at 0.8211 0.8256 0.5688; neighbours 2 Bi at 2.12–2.15 Å, 1 Pr at 2.31 Å
O ×1 at 0.6982 0.2598 0.5412; neighbours 2 Bi at 2.07–2.34 Å, 2 Pr at 2.60–2.86 Å
O ×1 at 0.6873 0.3156 0.9803; neighbours 2 Bi at 2.06–2.38 Å, 2 Pr at 2.57–2.87 Å
O ×1 at 0.6488 0.0295 0.2465; neighbours 1 Mg at 2.05 Å, 2 Bi at 2.22–2.28 Å, 1 Pr at 2.45 Å
O ×1 at 0.3517 0.9771 0.7128; neighbours 2 Bi at 2.08–2.46 Å, 1 Pr at 2.26 Å
O ×1 at 0.2861 0.6917 0.1046; neighbours 2 Bi at 2.09–2.23 Å, 1 Pr at 2.43 Å, 1 Mg at 2.52 Å
O ×1 at 0.3632 0.6623 0.4375; neighbours 2 Bi at 2.03–2.29 Å, 1 Pr at 2.32 Å
O ×1 at 0.1716 0.2146 0.0653; neighbours 1 Mg at 2.14 Å, 2 Bi at 2.16–2.50 Å, 2 Pr at 2.53–2.86 Å
O ×1 at 0.2124 0.1349 0.3875; neighbours 2 Bi at 2.08–2.87 Å, 1 Mg at 2.08 Å, 1 Pr at 2.53 Å
O ×1 at 0.0746 0.4646 0.7770; neighbours 2 Bi at 2.05–2.30 Å, 1 Pr at 2.33 Å
Volume 283.2 Å³ per formula unit, formation energy -3380 kJ/mol

---

### TbS2
Space group Pm (No. 6), 6 atoms in the conventional cell
Cell: a = 5.171 Å, b = 4.992 Å, c = 5.232 Å, β = 104.13 °
Tb ×1 at 0.7984 0.0000 0.1593; neighbours 8 S at 2.72–3.07 Å
Tb ×1 at 0.4150 0.5000 0.5536; neighbours 8 S at 2.71–2.92 Å
S ×1 at 0.6217 0.0000 0.6261; neighbours 4 Tb at 2.71–2.81 Å
S ×1 at 0.8769 0.5000 0.3722; neighbours 4 Tb at 2.71–2.78 Å
S ×2 at 0.2690 0.7109 0.0196; neighbours 1 S at 2.11 Å, 4 Tb at 2.91–3.07 Å
Volume 65.5 Å³ per formula unit, formation energy -538 kJ/mol

---

### TiTaTc2
Space group Fm-3m (No. 225), 16 atoms in the conventional cell
Cell: a = 6.255 Å
Ta ×4 at 0.0000 0.0000 0.0000; neighbours 8 Tc at 2.71 Å, 6 Ti at 3.13 Å
Ti ×4 at 0.5000 0.0000 0.0000; neighbours 8 Tc at 2.71 Å, 6 Ta at 3.13 Å
Tc ×8 at 0.2500 0.2500 0.7500; neighbours 4 Ti at 2.71 Å, 4 Ta at 2.71 Å, 6 Tc at 3.13 Å
Volume 61.2 Å³ per formula unit, formation energy -205 kJ/mol
Same arrangement of atoms: YbAg2In, BaSrYb2, Tm2OsAu, NbTc2Al